## Relaxed crystal structures (calculated, from a machine-learned potential, ±0.03 eV/atom)

Li2VOF4
Space group P1 (No. 1), 32 atoms in the conventional cell
Cell: a = 4.992 Å, b = 7.131 Å, c = 9.933 Å, α = 70.80 °, β = 89.24 °, γ = 89.15 °
Li ×1 at 0.5134 0.9008 0.8593; neighbours 5 F at 1.91–2.34 Å, 1 O at 2.24 Å
Li ×1 at 0.9616 0.8700 0.3519; neighbours 4 F at 1.89–2.36 Å, 1 O at 2.43 Å
Li ×1 at 0.8947 0.6306 0.7035; neighbours 4 F at 1.80–2.03 Å
Li ×1 at 0.6103 0.6354 0.2072; neighbours 4 F at 1.80–1.99 Å
Li ×1 at 0.4961 0.3852 0.8651; neighbours 5 F at 1.87–2.19 Å, 1 O at 2.19 Å
Li ×1 at 0.0075 0.3899 0.3519; neighbours 5 F at 1.86–2.32 Å, 1 O at 2.46 Å
Li ×1 at 0.9893 0.0961 0.6328; neighbours 5 F at 1.85–2.26 Å, 1 O at 2.10 Å
Li ×1 at 0.4725 0.1047 0.1452; neighbours 4 F at 1.84–2.15 Å, 1 O at 2.46 Å
V ×1 at 0.4716 0.9688 0.4978; neighbours 1 O at 1.64 Å, 5 F at 1.89–2.14 Å
V ×1 at 0.9841 0.0425 0.9926; neighbours 2 O at 1.62–2.25 Å, 4 F at 1.91 Å
V ×1 at 0.4614 0.4732 0.5135; neighbours 2 O at 1.60–2.02 Å, 4 F at 1.92–2.10 Å
V ×1 at 0.0474 0.5419 0.9946; neighbours 2 O at 1.62–2.31 Å, 4 F at 1.89–1.94 Å
O ×1 at 0.3557 0.7542 0.4988; neighbours 2 V at 1.64–2.02 Å, 1 Li at 2.43 Å
O ×1 at 0.1664 0.7514 0.9954; neighbours 2 V at 1.62–2.25 Å, 1 Li at 2.24 Å
O ×1 at 0.8532 0.2536 0.9879; neighbours 2 V at 1.62–2.31 Å, 2 Li at 2.19–2.46 Å
O ×1 at 0.1909 0.3665 0.5861; neighbours 1 V at 1.60 Å, 2 Li at 2.10–2.46 Å
F ×1 at 0.3403 0.9640 0.6791; neighbours 1 V at 1.90 Å, 2 Li at 1.91–1.96 Å
F ×1 at 0.8164 0.8739 0.5784; neighbours 3 Li at 1.81–2.36 Å, 1 V at 1.93 Å
F ×1 at 0.1490 0.9641 0.1767; neighbours 2 Li at 1.88 Å, 1 V at 1.92 Å
F ×1 at 0.7206 0.6346 0.8889; neighbours 1 V at 1.94 Å, 3 Li at 2.03–2.19 Å
F ×1 at 0.6840 0.8819 0.0821; neighbours 3 Li at 1.83–2.34 Å, 1 V at 1.92 Å
F ×1 at 0.1837 0.5390 0.8152; neighbours 2 Li at 1.81–1.87 Å, 1 V at 1.91 Å
F ×1 at 0.7906 0.6148 0.3894; neighbours 3 Li at 1.94–2.05 Å, 1 V at 2.10 Å
F ×1 at 0.6606 0.4535 0.6812; neighbours 2 Li at 1.80–1.91 Å, 1 V at 1.92 Å
F ×1 at 0.3306 0.5271 0.3214; neighbours 2 Li at 1.80–1.87 Å, 1 V at 1.94 Å
F ×1 at 0.8578 0.4630 0.1713; neighbours 2 Li at 1.84–1.86 Å, 1 V at 1.90 Å
F ×1 at 0.3278 0.1242 0.9096; neighbours 1 V at 1.91 Å, 2 Li at 1.96–2.03 Å
F ×1 at 0.6574 0.2359 0.5015; neighbours 2 V at 1.98–2.14 Å, 2 Li at 2.14–2.32 Å
F ×1 at 0.3331 0.3637 0.0716; neighbours 2 Li at 1.88–2.16 Å, 1 V at 1.89 Å
F ×1 at 0.8501 0.0315 0.8163; neighbours 2 Li at 1.85–1.91 Å, 1 V at 1.91 Å
F ×1 at 0.1725 0.1286 0.4170; neighbours 1 V at 1.89 Å, 2 Li at 1.93–2.26 Å
F ×1 at 0.6490 0.0355 0.3169; neighbours 2 Li at 1.84–1.91 Å, 1 V at 1.91 Å
Volume 83.5 Å³ per formula unit, formation energy -3.030 eV/atom

---

Li5V6O5F19
Space group P1 (No. 1), 35 atoms in the conventional cell
Cell: a = 4.892 Å, b = 5.377 Å, c = 15.519 Å, α = 85.02 °, β = 89.23 °, γ = 89.32 °
Li ×1 at 0.0296 0.9645 0.2273; neighbours 3 F at 1.81–2.13 Å, 2 O at 2.15 Å
Li ×1 at 0.5104 0.4972 0.4958; neighbours 5 F at 1.84–2.15 Å
Li ×1 at 0.9162 0.2556 0.8232; neighbours 4 F at 1.87–2.11 Å
Li ×1 at 0.6184 0.5653 0.1774; neighbours 3 F at 1.76–1.88 Å, 1 O at 2.25 Å
Li ×1 at 0.0363 0.3214 0.1080; neighbours 4 F at 1.80–2.00 Å, 2 O at 2.16–2.42 Å
V ×1 at 0.5072 0.8946 0.3389; neighbours 2 O at 1.65–2.06 Å, 4 F at 1.79–2.13 Å
V ×1 at 0.9298 0.7086 0.6694; neighbours 5 F at 1.72–1.98 Å, 1 O at 2.00 Å
V ×1 at 0.9892 0.8982 0.0080; neighbours 2 O at 1.64–2.26 Å, 4 F at 1.80–1.97 Å
V ×1 at 0.4888 0.4215 0.9889; neighbours 2 O at 1.61–2.33 Å, 4 F at 1.82–1.98 Å
V ×1 at 0.0518 0.3963 0.3370; neighbours 2 O at 1.66–2.00 Å, 4 F at 1.80–2.09 Å
V ×1 at 0.4061 0.2306 0.6650; neighbours 1 O at 1.64 Å, 5 F at 1.85–2.11 Å
O ×1 at 0.2185 0.6516 0.3005; neighbours 2 V at 1.66–2.06 Å, 1 Li at 2.15 Å
O ×1 at 0.2249 0.4798 0.6323; neighbours 2 V at 1.64–2.00 Å
O ×1 at 0.2408 0.2412 0.9701; neighbours 2 V at 1.61–2.26 Å, 1 Li at 2.42 Å
O ×1 at 0.8289 0.6490 0.0488; neighbours 2 V at 1.64–2.33 Å, 2 Li at 2.16–2.25 Å
O ×1 at 0.3250 0.1411 0.3025; neighbours 2 V at 1.65–2.00 Å, 1 Li at 2.15 Å
F ×1 at 0.1515 0.9781 0.6308; neighbours 2 V at 1.87–1.96 Å
F ×1 at 0.3143 0.7436 0.9645; neighbours 2 V at 1.93 Å
F ×1 at 0.6534 0.9195 0.7052; neighbours 2 V at 1.86–2.11 Å
F ×1 at 0.0744 0.6704 0.7705; neighbours 1 V at 1.72 Å
F ×1 at 0.1537 0.9751 0.1163; neighbours 2 Li at 1.82–1.94 Å, 1 V at 1.95 Å
F ×1 at 0.4000 0.8286 0.4493; neighbours 1 V at 1.79 Å, 1 Li at 1.94 Å
F ×1 at 0.7080 0.4574 0.8932; neighbours 1 V at 1.82 Å, 1 Li at 1.88 Å
F ×1 at 0.6886 0.8375 0.2312; neighbours 2 Li at 1.79–1.81 Å, 1 V at 1.93 Å
F ×1 at 0.7813 0.6828 0.5685; neighbours 1 V at 1.75 Å, 1 Li at 2.07 Å
F ×1 at 0.7168 0.4096 0.7111; neighbours 2 V at 1.98 Å, 1 Li at 2.11 Å
F ×1 at 0.7191 0.5532 0.3728; neighbours 2 V at 1.92–2.13 Å, 1 Li at 2.15 Å
F ×1 at 0.3704 0.4583 0.1084; neighbours 2 Li at 1.76–1.80 Å, 1 V at 1.96 Å
F ×1 at 0.8674 0.9665 0.8993; neighbours 1 V at 1.80 Å, 1 Li at 1.88 Å
F ×1 at 0.1753 0.3609 0.4458; neighbours 1 V at 1.80 Å, 1 Li at 2.00 Å
F ×1 at 0.2575 0.1807 0.7757; neighbours 1 V at 1.85 Å, 1 Li at 1.87 Å
F ×1 at 0.6042 0.2107 0.5633; neighbours 1 Li at 1.84 Å, 1 V at 1.85 Å
F ×1 at 0.8925 0.3425 0.2211; neighbours 3 Li at 1.88–2.13 Å, 1 V at 2.01 Å
F ×1 at 0.7436 0.1659 0.0419; neighbours 2 V at 1.97 Å, 1 Li at 2.00 Å
F ×1 at 0.8322 0.0670 0.3641; neighbours 2 V at 1.91–2.09 Å
Volume 406.6 Å³ per formula unit, formation energy -2.908 eV/atom

---

LiVOF3
Space group P1 (No. 1), 12 atoms in the conventional cell
Cell: a = 4.624 Å, b = 5.491 Å, c = 5.502 Å, α = 65.65 °, β = 88.84 °, γ = 89.41 °
Li ×1 at 0.9955 0.5058 0.4940; neighbours 4 F at 1.96–2.08 Å, 2 O at 2.11–2.18 Å
Li ×1 at 0.4920 0.9866 0.4958; neighbours 6 F at 2.00–2.10 Å
V ×1 at 0.0299 0.0431 0.9801; neighbours 2 O at 1.61–2.23 Å, 4 F at 1.88–1.96 Å
V ×1 at 0.5364 0.5217 0.0241; neighbours 2 O at 1.61–2.24 Å, 4 F at 1.89–1.96 Å
O ×1 at 0.7676 0.6696 0.1331; neighbours 2 V at 1.61–2.23 Å, 1 Li at 2.11 Å
O ×1 at 0.2174 0.3148 0.8728; neighbours 2 V at 1.61–2.24 Å, 1 Li at 2.18 Å
F ×1 at 0.7150 0.1675 0.1448; neighbours 2 V at 1.96 Å, 1 Li at 2.03 Å
F ×1 at 0.2752 0.8242 0.8551; neighbours 2 V at 1.95 Å, 1 Li at 2.05 Å
F ×1 at 0.2988 0.3530 0.3301; neighbours 1 V at 1.89 Å, 2 Li at 2.01–2.04 Å
F ×1 at 0.6828 0.6290 0.6724; neighbours 1 V at 1.89 Å, 2 Li at 2.00 Å
F ×1 at 0.1864 0.8534 0.3226; neighbours 1 V at 1.89 Å, 2 Li at 1.96–2.02 Å
F ×1 at 0.8030 0.1313 0.6749; neighbours 1 V at 1.88 Å, 2 Li at 2.08–2.10 Å
Volume 63.6 Å³ per formula unit, formation energy -2.969 eV/atom

---

LiV2OF5
Space group P1 (No. 1), 36 atoms in the conventional cell
Cell: a = 5.071 Å, b = 5.386 Å, c = 16.802 Å, α = 84.64 °, β = 82.69 °, γ = 62.35 °
Li ×1 at 0.4981 0.6864 0.3093; neighbours 4 F at 1.92–2.12 Å, 1 O at 1.93 Å
Li ×1 at 0.6235 0.8003 0.9204; neighbours 5 F at 1.87–2.33 Å, 1 O at 1.97 Å
Li ×1 at 0.7381 0.9444 0.5591; neighbours 4 F at 1.92–2.11 Å, 1 O at 1.94 Å
Li ×1 at 0.2772 0.4100 0.0539; neighbours 4 F at 1.89–2.37 Å, 2 O at 1.95–2.30 Å
V ×1 at 0.6583 0.5985 0.1281; neighbours 1 O at 1.81 Å, 5 F at 1.92–2.04 Å
V ×1 at 0.7290 0.7687 0.7437; neighbours 1 O at 1.80 Å, 5 F at 1.91–2.06 Å
V ×1 at 0.1357 0.1190 0.6302; neighbours 1 O at 1.81 Å, 5 F at 1.91–2.02 Å
V ×1 at 0.2426 0.2563 0.2437; neighbours 1 O at 1.83 Å, 5 F at 1.94–2.02 Å
V ×1 at 0.8970 0.8617 0.3773; neighbours 1 O at 1.81 Å, 5 F at 1.92–2.04 Å
V ×1 at 0.0208 0.9752 0.9987; neighbours 1 O at 1.82 Å, 5 F at 1.92–2.06 Å
V ×1 at 0.3688 0.4019 0.8746; neighbours 1 O at 1.86 Å, 5 F at 1.89–2.06 Å
V ×1 at 0.4798 0.5156 0.4957; neighbours 1 O at 1.82 Å, 5 F at 1.94–2.02 Å
O ×1 at 0.5123 0.9148 0.6586; neighbours 2 V at 1.80 Å, 1 Li at 1.94 Å
O ×1 at 0.0405 0.4038 0.1542; neighbours 2 V at 1.81–1.83 Å, 1 Li at 1.95 Å
O ×1 at 0.2707 0.6615 0.4082; neighbours 2 V at 1.81 Å, 1 Li at 1.93 Å
O ×1 at 0.3080 0.6808 0.9422; neighbours 2 V at 1.82–1.86 Å, 2 Li at 1.97–2.30 Å
F ×1 at 0.2350 0.8052 0.0937; neighbours 2 V at 1.95–2.04 Å, 1 Li at 2.20 Å
F ×1 at 0.1569 0.8204 0.5640; neighbours 1 Li at 1.92 Å, 2 V at 2.00–2.02 Å
F ×1 at 0.6846 0.2923 0.0651; neighbours 1 Li at 1.89 Å, 2 V at 1.99–2.06 Å
F ×1 at 0.5600 0.9300 0.1839; neighbours 2 V at 1.92–2.00 Å
F ×1 at 0.5295 0.5355 0.7831; neighbours 2 V at 1.89–1.97 Å
F ×1 at 0.7326 0.3191 0.5865; neighbours 2 V at 2.01 Å, 1 Li at 2.10 Å
F ×1 at 0.0723 0.0039 0.2807; neighbours 2 V at 1.94–2.01 Å, 1 Li at 2.12 Å
F ×1 at 0.7914 0.7516 0.0248; neighbours 2 Li at 1.99–2.37 Å, 2 V at 2.02 Å
F ×1 at 0.7141 0.7279 0.4762; neighbours 1 Li at 1.95 Å, 2 V at 1.98–2.04 Å
F ×1 at 0.9183 0.5598 0.3128; neighbours 1 Li at 1.92 Å, 2 V at 1.99–2.02 Å
F ×1 at 0.0418 0.4514 0.6834; neighbours 2 V at 1.91–1.96 Å
F ×1 at 0.9472 0.6022 0.8458; neighbours 1 Li at 1.87 Å, 2 V at 2.00–2.06 Å
F ×1 at 0.3127 0.2618 0.5334; neighbours 2 V at 1.94–2.02 Å, 1 Li at 2.11 Å
F ×1 at 0.4910 0.0581 0.3356; neighbours 2 V at 2.01 Å, 1 Li at 2.07 Å
F ×1 at 0.2419 0.2069 0.9721; neighbours 2 Li at 1.91–2.30 Å, 2 V at 2.02–2.06 Å
F ×1 at 0.9563 0.9731 0.7228; neighbours 2 V at 1.91–1.99 Å
F ×1 at 0.4824 0.4641 0.2278; neighbours 1 Li at 1.93 Å, 2 V at 1.98–2.03 Å
F ×1 at 0.4409 0.0568 0.8243; neighbours 2 V at 1.97–2.04 Å, 1 Li at 2.04 Å
F ×1 at 0.7935 0.1911 0.4344; neighbours 2 V at 1.92–2.00 Å
F ×1 at 0.7724 0.1525 0.9126; neighbours 2 V at 1.92–2.01 Å, 1 Li at 2.33 Å
Volume 100.7 Å³ per formula unit, formation energy -3.016 eV/atom

---

Li4V8O13F3
Space group Cm (No. 8), 56 atoms in the conventional cell
Cell: a = 10.056 Å, b = 5.959 Å, c = 10.301 Å, β = 109.98 °
Li ×2 at 0.8244 0.0000 0.9419; neighbours 4 O at 1.92–1.98 Å
Li ×2 at 0.1728 0.5000 0.5590; neighbours 1 F at 1.97 Å, 3 O at 1.97 Å
Li ×2 at 0.8354 0.5000 0.4450; neighbours 3 O at 1.96 Å, 1 F at 1.99 Å
Li ×2 at 0.1700 0.0000 0.0556; neighbours 3 O at 1.94–1.96 Å, 1 F at 1.98 Å
V ×4 at 0.5072 0.7613 0.7574; neighbours 5 O at 1.96–1.98 Å, 1 F at 2.16 Å, 2 V at 2.80–2.84 Å
V ×2 at 0.5009 0.5000 0.5022; neighbours 4 O at 1.96 Å, 2 F at 2.05–2.09 Å
V ×2 at 0.5086 0.0000 0.9920; neighbours 5 O at 1.94–1.98 Å, 1 F at 2.18 Å, 2 V at 2.80 Å
V ×2 at 0.2514 0.5000 0.2492; neighbours 6 O at 2.00 Å
V ×2 at 0.7513 0.5000 0.7517; neighbours 6 O at 1.99–2.01 Å
V ×4 at 0.0016 0.2507 0.2491; neighbours 4 O at 1.96 Å, 2 F at 2.07–2.08 Å
O ×2 at 0.6215 0.0000 0.8728; neighbours 1 Li at 1.92 Å, 3 V at 1.94–1.96 Å
O ×4 at 0.3849 0.7755 0.8703; neighbours 3 V at 1.96–1.99 Å, 1 Li at 1.98 Å
O ×2 at 0.6159 0.5000 0.8555; neighbours 1 Li at 1.94 Å, 3 V at 1.97–2.00 Å
O ×4 at 0.3870 0.7243 0.3700; neighbours 1 Li at 1.96 Å, 3 V at 1.97–2.01 Å
O ×2 at 0.8839 0.5000 0.6457; neighbours 1 Li at 1.96 Å, 3 V at 1.98 Å
O ×2 at 0.1161 0.5000 0.3552; neighbours 3 V at 1.97–2.01 Å, 1 Li at 1.98 Å
O ×4 at 0.6154 0.7245 0.6311; neighbours 3 V at 1.96–2.01 Å, 1 Li at 1.97 Å
O ×4 at 0.1161 0.2759 0.1293; neighbours 3 V at 1.96–2.00 Å, 1 Li at 1.96 Å
O ×2 at 0.3884 0.5000 0.1459; neighbours 3 V at 1.96–2.01 Å, 1 Li at 1.98 Å
F ×2 at 0.3809 0.5000 0.6282; neighbours 1 Li at 1.97 Å, 3 V at 2.05–2.16 Å
F ×2 at 0.6245 0.5000 0.3749; neighbours 1 Li at 1.99 Å, 3 V at 2.08 Å
F ×2 at 0.3800 0.0000 0.1252; neighbours 1 Li at 1.98 Å, 3 V at 2.07–2.18 Å
Volume 290.0 Å³ per formula unit, formation energy -2.599 eV/atom

---

LiV2O2F3
Space group Cmcm (No. 63), 32 atoms in the conventional cell
Cell: a = 3.796 Å, b = 9.694 Å, c = 9.877 Å
Li ×4 at 0.0000 0.1930 0.2500; neighbours 4 F at 1.93–2.03 Å, 2 O at 2.25 Å
V ×8 at 0.0000 0.1497 0.5575; neighbours 3 O at 1.92–1.99 Å, 3 F at 1.98–2.07 Å
O ×8 at 0.0000 0.3182 0.4422; neighbours 3 V at 1.92–1.99 Å, 1 Li at 2.25 Å
F ×8 at 0.0000 0.0450 0.1192; neighbours 1 Li at 1.93 Å, 2 V at 1.98–2.02 Å
F ×4 at 0.0000 0.2340 0.7500; neighbours 2 Li at 2.03 Å, 2 V at 2.07 Å
Volume 90.9 Å³ per formula unit, formation energy -2.844 eV/atom